## Crystal structures (calculated, machine-learned potential, ±0.03 eV per atom)

### Pb3La5I
Space group P6_3/mcm (No. 193), 18 atoms in the conventional cell
Cell: a = 9.737 Å, c = 7.034 Å
La ×6; neighbours 2 I at 3.21 Å, 5 Pb at 3.31–3.67 Å, 4 La at 3.97 Å
La ×4; neighbours 6 Pb at 3.50 Å, 8 La at 3.52–3.97 Å
Pb ×6; neighbours 9 La at 3.31–3.67 Å
I ×2; neighbours 6 La at 3.21 Å
Volume 288.8 Å³ per formula unit, formation energy -8.55 eV per formula unit

### PbLa3I3
Space group I4_132 (No. 214), 56 atoms in the conventional cell
Cell: a = 12.821 Å
La ×24; neighbours 4 I at 3.30–3.33 Å
Pb ×8
I ×24; neighbours 4 La at 3.30–3.33 Å
Volume 263.4 Å³ per formula unit, formation energy -9.21 eV per formula unit